# NiH6C2O6 polymorphs (computed, from a machine-learned potential, ±7 meV/atom)

a) P2_1/c, 123.0 Å³ per formula unit, energy above the lowest 0 meV/atom
   Ni: 6 O at 1.99–2.16 Å
   H: 0 to 1 O at 0.97–1.00 Å, 0 to 1 C at 1.10 Å
   C: 0 to 1 H at 1.10 Å, 1 to 2 O at 1.25–1.39 Å, 1 to 2 C at 1.53 Å
   O: 0 to 2 H at 0.97–1.00 Å, 0 to 2 Ni at 1.99–2.16 Å, 0 to 1 C at 1.25–1.39 Å
b) P2_1/c, 135.4 Å³ per formula unit, energy above the lowest 18 meV/atom
   Ni: 6 O at 2.03–2.11 Å
   H: 0 to 1 C at 1.09 Å, 0 to 1 O at 0.97 Å
   C: 1 H at 1.09 Å, 2 O at 1.26 Å
   O: 0 to 2 H at 0.97 Å, 1 Ni at 2.03–2.11 Å, 0 to 1 C at 1.26 Å

# Crystal structure (±3 kJ/mol per atom)

### Na3Ni2C2P2O14
Space group P-1 (No. 2), 46 atoms in the conventional cell
Cell: a = 7.988 Å, b = 8.083 Å, c = 8.834 Å, α = 91.15 °, β = 90.42 °, γ = 102.99 °
Na ×2 at 0.1436 0.0791 0.7495
Na ×2 at 0.6336 0.6249 0.7629
Na ×2 at 0.8587 0.3756 0.7580
Ni ×2 at 0.7632 0.0182 0.6538
Ni ×2 at 0.2682 0.5161 0.6532
P ×2 at 0.4824 0.2416 0.5695
P ×2 at 0.9816 0.7264 0.5730
C ×2 at 0.2287 0.4760 0.9129
C ×2 at 0.7207 0.9813 0.9132
O ×2 at 0.2963 0.0469 0.9530
O ×2 at 0.7927 0.5436 0.9511
O ×2 at 0.3434 0.5940 0.8508
O ×2 at 0.8421 0.0969 0.8510
O ×2 at 0.1378 0.3811 0.8056
O ×2 at 0.6235 0.8980 0.8039
O ×2 at 0.1140 0.6597 0.6694
O ×2 at 0.6223 0.1956 0.6633
O ×2 at 0.4226 0.3742 0.6764
O ×2 at 0.9208 0.8496 0.6796
O ×2 at 0.9497 0.1944 0.5751
O ×2 at 0.4523 0.6796 0.5813
O ×2 at 0.3293 0.0941 0.5335
O ×2 at 0.8249 0.5738 0.5374
Volume 277.8 Å³ per formula unit, formation energy −4046 kJ/mol

# NiC2O6 polymorphs (±7 meV/atom)

1) P-1, 114.0 Å³ per formula unit, relative energy 0 meV/atom; a = 5.175 Å, b = 5.521 Å, c = 8.610 Å, α = 85.7 °, β = 72.7 °, γ = 76.2 °
   Ni: 5 O at 1.98–2.19 Å
   C: 2 O at 1.25 Å, 1 C at 1.54 Å
   O: 0 to 1 C at 1.25 Å, 0 to 1 Ni at 1.98–2.19 Å, 0 to 1 O at 1.20 Å

2) Cccm, 157.3 Å³ per formula unit, relative energy 84 meV/atom; a = 7.452 Å, b = 7.839 Å, c = 21.538 Å
   Ni: 2 O at 1.62 Å
   C: 2 O at 1.16 Å
   O: 0 to 1 Ni at 1.62 Å, 0 to 1 C at 1.16 Å

# NiH18C4N8S6O4 polymorphs (±30 kJ/mol)

A) P2_12_12_1, 437.7 Å³ per formula unit, relative energy 0.0 kJ/mol; a = 8.887 Å, b = 10.339 Å, c = 19.054 Å
   Ni: 1 O at 2.11 Å, 5 S at 2.40–2.73 Å
   H: 0 to 1 N at 1.01 Å, 0 to 1 O at 0.97 Å
   C: 2 N at 1.32 Å, 1 S at 1.72 Å
   S: 0 to 1 C at 1.72 Å, 0 to 1 Ni at 2.40–2.73 Å, 0 to 1 S at 2.00 Å, 0 to 3 O at 1.47–1.49 Å
   N: 2 H at 1.01 Å, 1 C at 1.32 Å
   O: 0 to 1 S at 1.47–1.49 Å, 0 to 1 Ni at 2.11 Å, 0 to 2 H at 0.97 Å
B) P2_12_12_1, 485.1 Å³ per formula unit, relative energy 90.5 kJ/mol; a = 8.629 Å, b = 9.843 Å, c = 22.846 Å
   Ni: 5 S at 2.30–2.47 Å
   H: 0 to 1 N at 1.01 Å, 0 to 1 O at 0.97 Å
   C: 2 N at 1.32 Å, 1 S at 1.72 Å
   S: 0 to 1 C at 1.72 Å, 0 to 1 Ni at 2.30–2.47 Å, 0 to 3 O at 1.46–1.47 Å, 0 to 1 S at 2.06 Å
   N: 2 H at 1.01 Å, 1 C at 1.32 Å
   O: 0 to 1 S at 1.46–1.47 Å, 0 to 2 H at 0.97 Å